Lowest-energy products of mixtures of solids, 0 K (computed, from a machine-learned potential)

Tb2S3 + CeS2: no products of lower energy found
3 ZrBr4 + 4 Pm ⟶ 3 PmBr2 + PmBr3 + 3 ZrBr   -11.81 ± 0.4 eV